Reactions of solids, 0 K (calculated)

Be3N2 + 2 AlBr3 -> 3 BeBr2 + 2 AlN   -96 ± 40 kJ/mol
4 NdN + 3 HfBr4 -> 4 NdBr3 + Hf3N4   -1213 ± 80 kJ/mol
Ag3N + AlBr3 -> 3 AgBr + AlN   -418 ± 30 kJ/mol
3 Ag2Se + Gd2Te3 -> 3 Ag2Te + Gd2Se3   -228 ± 40 kJ/mol
La2Se3 + Lu2Te3 -> La2Te3 + Lu2Se3   -33 ± 30 kJ/mol
Na2O + ZnTe -> Na2Te + ZnO   -143 ± 14 kJ/mol
3 SrS + 2 ScBr3 -> 3 SrBr2 + Sc2S3   -338 ± 30 kJ/mol
Al2O3 + 2 GaF3 -> 2 AlF3 + Ga2O3   -174 ± 20 kJ/mol
3 BeF2 + Y2O3 -> 3 BeO + 2 YF3   -272 ± 20 kJ/mol
2 BeTe + ZrO2 -> 2 BeO + ZrTe2   -203 ± 20 kJ/mol

3 AgF + AlBr3 -> 3 AgBr + AlF3   -687 ± 7 kJ/mol
3 Na2Se + 2 NdF3 -> 6 NaF + Nd2Se3   -22 ± 50 kJ/mol
K2O + BaI2 -> 2 KI + BaO   -250 ± 10 kJ/mol
Al2Te3 + 2 YF3 -> 2 AlF3 + Y2Te3   -101 ± 40 kJ/mol
Cs2S + BeTe -> Cs2Te + BeS   -143 ± 14 kJ/mol
Cs2Se + ZnS -> Cs2S + ZnSe   37 ± 14 kJ/mol

BeF2 + ZnO = BeO + ZnF2   0.04 ± 0.08 eV
3 MgBr2 + Sr3N2 = Mg3N2 + 3 SrBr2   -7.73 ± 0.5 eV
4 ScF3 + 3 HfSe2 = 2 Sc2Se3 + 3 HfF4   2.28 ± 0.8 eV
6 AgBr + La2Se3 = 3 Ag2Se + 2 LaBr3   -2.28 ± 0.5 eV

2 Y2S3 + 3 ZrI4 ⟶ 4 YI3 + 3 ZrS2
Formation energies (eV): Y2S3 -12.183; ZrI4 -5.165; YI3 -6.544; ZrS2 -5.228.
ΔE = 4×(-6.544) + 3×(-5.228) − 2×(-12.183) − 3×(-5.165) ≈ -2.00 ± 0.6 eV

6 NaBr + La2Se3 ⟶ 3 Na2Se + 2 LaBr3
Formation energies (eV): NaBr -3.680; La2Se3 -11.515; Na2Se -3.805; LaBr3 -9.172.
ΔE = 3×(-3.805) + 2×(-9.172) − 6×(-3.680) − 1×(-11.515) ≈ 3.84 ± 0.5 eV

2 LiF + Na2O ⟶ Li2O + 2 NaF
Formation energies (eV): LiF -6.42; Na2O -4.29; Li2O -6.23; NaF -5.97.
ΔE = 1×(-6.23) + 2×(-5.97) − 2×(-6.42) − 1×(-4.29) = -1.04 ± 0.12 eV

2 RbBr + MgTe ⟶ Rb2Te + MgBr2
Formation energies (eV): RbBr -4.03; MgTe -2.15; Rb2Te -3.52; MgBr2 -5.31.
ΔE = 1×(-3.52) + 1×(-5.31) − 2×(-4.03) − 1×(-2.15) = 1.38 ± 0.18 eV

3 MgCl2 + 2 NdN ⟶ Mg3N2 + 2 NdCl3
Formation energies (eV): MgCl2 -6.6700; NdN -3.1589; Mg3N2 -4.5347; NdCl3 -10.7543.
ΔE = 1×(-4.5347) + 2×(-10.7543) − 3×(-6.6700) − 2×(-3.1589) ≈ 0.28 ± 0.4 eV

3 CaI2 + Y2Se3 ⟶ 3 CaSe + 2 YI3
Formation energies (eV): CaI2 -5.5686; Y2Se3 -10.9827; CaSe -4.6284; YI3 -6.5443.
ΔE = 3×(-4.6284) + 2×(-6.5443) − 3×(-5.5686) − 1×(-10.9827) ≈ 0.71 ± 0.4 eV